Crystal structures (computed, machine-learned potential, ±3 kJ/mol per atom)

Fe6O7F5
Space group Cm (No. 8), 36 atoms in the conventional cell
Cell: a = 6.865 Å, b = 6.253 Å, c = 8.911 Å, β = 90.06 °
Fe ×2 at 0.9867 0.0000 0.3433; neighbours 3 O at 1.88 Å, 3 F at 2.04–2.14 Å
Fe ×2 at 0.9876 0.0000 0.6606; neighbours 3 O at 1.87–1.92 Å, 3 F at 2.00–2.07 Å
Fe ×2 at 0.0021 0.0000 0.9980; neighbours 2 O at 1.90 Å, 4 F at 1.96–1.99 Å
Fe ×2 at 0.5280 0.0000 0.4982; neighbours 5 O at 1.92–2.02 Å, 1 F at 2.27 Å
Fe ×2 at 0.4957 0.0000 0.1679; neighbours 4 O at 1.91–1.99 Å, 2 F at 2.08–2.12 Å
Fe ×2 at 0.4966 0.0000 0.8323; neighbours 4 O at 1.84–1.88 Å, 2 F at 2.10–2.12 Å
O ×2 at 0.8077 0.0000 0.5035; neighbours 3 Fe at 1.87–1.92 Å
O ×4 at 0.5035 0.2003 0.3294; neighbours 3 Fe at 1.88–1.96 Å
O ×4 at 0.5014 0.1941 0.6777; neighbours 3 Fe at 1.84–2.02 Å
O ×4 at 0.4975 0.1957 0.9922; neighbours 3 Fe at 1.88–1.99 Å
F ×2 at 0.8050 0.0000 0.8360; neighbours 3 Fe at 1.98–2.12 Å
F ×2 at 0.8050 0.0000 0.1613; neighbours 3 Fe at 1.99–2.12 Å
F ×2 at 0.1981 0.0000 0.5040; neighbours 3 Fe at 2.01–2.27 Å
F ×2 at 0.1924 0.0000 0.1637; neighbours 3 Fe at 1.97–2.14 Å
F ×2 at 0.1906 0.0000 0.8324; neighbours 3 Fe at 1.96–2.10 Å
Volume 191.3 Å³ per formula unit, formation energy -3329 kJ/mol

---

Fe5O7F3
Space group P1 (No. 1), 30 atoms in the conventional cell
Cell: a = 4.571 Å, b = 4.572 Å, c = 14.759 Å, α = 89.72 °, β = 89.84 °, γ = 87.28 °
Fe ×1 at 0.9918 0.9936 0.0027; neighbours 4 O at 1.90–1.94 Å, 2 F at 1.97–2.03 Å
Fe ×1 at 0.9983 0.0049 0.1995; neighbours 4 O at 1.83–1.92 Å, 2 F at 2.02 Å
Fe ×1 at 0.0191 0.9697 0.4045; neighbours 4 O at 1.86–1.99 Å, 2 F at 2.00–2.10 Å
Fe ×1 at 0.9983 0.0079 0.5905; neighbours 4 O at 1.89–1.96 Å, 2 F at 2.06 Å
Fe ×1 at 0.9863 0.9903 0.8034; neighbours 3 O at 1.87–1.94 Å, 3 F at 1.95–2.01 Å
Fe ×1 at 0.4697 0.4707 0.0981; neighbours 5 O at 1.84–1.94 Å, 1 F at 2.11 Å
Fe ×1 at 0.4901 0.5081 0.5049; neighbours 5 O at 1.92–1.99 Å, 1 F at 2.12 Å
Fe ×1 at 0.5228 0.5413 0.2941; neighbours 4 O at 1.89–1.98 Å, 2 F at 2.03–2.14 Å
Fe ×1 at 0.4947 0.4997 0.7014; neighbours 4 O at 1.83–1.86 Å, 2 F at 2.04 Å
Fe ×1 at 0.5228 0.5260 0.8998; neighbours 5 O at 1.90–1.98 Å, 1 F at 2.15 Å
O ×1 at 0.8253 0.8202 0.2948; neighbours 3 Fe at 1.83–1.99 Å
O ×1 at 0.8026 0.7963 0.5002; neighbours 3 Fe at 1.90–1.99 Å
O ×1 at 0.8101 0.8133 0.9028; neighbours 3 Fe at 1.87–1.90 Å
O ×1 at 0.2967 0.6843 0.0043; neighbours 3 Fe at 1.85–1.98 Å
O ×1 at 0.2954 0.6943 0.1930; neighbours 3 Fe at 1.89–1.93 Å
O ×1 at 0.3262 0.6892 0.3980; neighbours 3 Fe at 1.86–1.92 Å
O ×1 at 0.3016 0.6960 0.6099; neighbours 3 Fe at 1.83–1.96 Å
O ×1 at 0.3062 0.6973 0.7962; neighbours 3 Fe at 1.86–1.96 Å
O ×1 at 0.6818 0.2986 0.0044; neighbours 3 Fe at 1.84–1.98 Å
O ×1 at 0.6905 0.2988 0.1942; neighbours 3 Fe at 1.89–1.98 Å
O ×1 at 0.6881 0.3099 0.6082; neighbours 3 Fe at 1.83–1.97 Å
O ×1 at 0.6932 0.3105 0.7961; neighbours 3 Fe at 1.86–1.96 Å
O ×1 at 0.1749 0.1790 0.1027; neighbours 3 Fe at 1.84–1.94 Å
O ×1 at 0.2059 0.1993 0.4989; neighbours 3 Fe at 1.89–1.97 Å
F ×1 at 0.7877 0.7902 0.1006; neighbours 3 Fe at 1.97–2.11 Å
F ×1 at 0.8036 0.8106 0.6996; neighbours 3 Fe at 1.95–2.06 Å
F ×1 at 0.7182 0.3020 0.3956; neighbours 3 Fe at 2.00–2.12 Å
F ×1 at 0.2141 0.2039 0.2993; neighbours 3 Fe at 2.02–2.14 Å
F ×1 at 0.1985 0.2019 0.9006; neighbours 3 Fe at 2.01–2.15 Å
F ×1 at 0.1856 0.1921 0.7018; neighbours 3 Fe at 2.00–2.06 Å
Volume 154.1 Å³ per formula unit, formation energy -2499 kJ/mol

---

Fe5O7F3
Space group P2_1 (No. 4), 30 atoms in the conventional cell
Cell: a = 4.566 Å, b = 4.565 Å, c = 14.781 Å, β = 90.23 °
Fe ×2 at 0.7551 0.9969 0.8505; neighbours 4 O at 1.89–2.00 Å, 2 F at 2.00–2.02 Å
Fe ×2 at 0.7097 0.0196 0.0569; neighbours 4 O at 1.88–1.97 Å, 2 F at 2.08–2.11 Å
Fe ×2 at 0.7742 0.9782 0.2498; neighbours 5 O at 1.83–1.86 Å, 1 F at 2.07 Å
Fe ×2 at 0.7845 0.9881 0.4433; neighbours 4 O at 1.88–1.96 Å, 2 F at 2.06–2.11 Å
Fe ×2 at 0.7599 0.0213 0.6501; neighbours 4 O at 1.87–2.01 Å, 2 F at 2.03–2.06 Å
O ×2 at 0.9419 0.1915 0.1559; neighbours 3 Fe at 1.86–1.97 Å
O ×2 at 0.9549 0.1880 0.3418; neighbours 3 Fe at 1.85–2.01 Å
O ×2 at 0.9371 0.1846 0.5484; neighbours 3 Fe at 1.87–1.92 Å
O ×2 at 0.9421 0.1939 0.7521; neighbours 3 Fe at 1.83–1.91 Å
O ×2 at 0.4447 0.3054 0.8423; neighbours 3 Fe at 1.86–2.00 Å
O ×2 at 0.4353 0.3245 0.0499; neighbours 3 Fe at 1.88–1.93 Å
O ×2 at 0.4311 0.3027 0.6565; neighbours 3 Fe at 1.86–1.98 Å
F ×2 at 0.9517 0.2169 0.9522; neighbours 3 Fe at 2.02–2.11 Å
F ×2 at 0.4545 0.2982 0.2514; neighbours 3 Fe at 2.00–2.07 Å
F ×2 at 0.4517 0.2904 0.4502; neighbours 3 Fe at 2.06–2.11 Å
Volume 154.0 Å³ per formula unit, formation energy -2506 kJ/mol

---

Fe6O5F7
Space group C2 (No. 5), 36 atoms in the conventional cell
Cell: a = 9.146 Å, b = 6.323 Å, c = 7.503 Å, β = 114.79 °
Fe ×2 at 0.0000 0.6687 0.5000; neighbours 4 O at 1.97 Å, 2 F at 2.06 Å
Fe ×4 at 0.8313 0.1734 0.3300; neighbours 2 O at 1.87–1.89 Å, 4 F at 2.00–2.04 Å
Fe ×2 at 0.0000 0.6396 0.0000; neighbours 1 O at 1.88 Å, 5 F at 1.98–2.08 Å
Fe ×4 at 0.8229 0.1793 0.8234; neighbours 3 O at 1.89–1.94 Å, 3 F at 2.05–2.15 Å
O ×4 at 0.8333 0.4692 0.3312; neighbours 3 Fe at 1.87–1.97 Å
O ×2 at 0.0000 0.3422 0.0000; neighbours 3 Fe at 1.88–1.91 Å
O ×4 at 0.3356 0.3743 0.3342; neighbours 3 Fe at 1.89–1.98 Å
F ×2 at 0.0000 0.9531 0.0000; neighbours 3 Fe at 1.98–2.15 Å
F ×4 at 0.7619 0.6640 0.9636; neighbours 3 Fe at 2.00–2.08 Å
F ×4 at 0.9340 0.1687 0.6295; neighbours 3 Fe at 2.04–2.10 Å
F ×4 at 0.1048 0.6693 0.3043; neighbours 3 Fe at 2.00–2.08 Å
Volume 197.0 Å³ per formula unit, formation energy -3669 kJ/mol

---

FeOF
Space group Pm (No. 6), 24 atoms in the conventional cell
Cell: a = 9.235 Å, b = 3.023 Å, c = 9.243 Å, β = 90.34 °
Fe ×1 at 0.9939 0.5000 0.0173; neighbours 3 O at 1.89–1.91 Å, 3 F at 2.07–2.10 Å
Fe ×1 at 0.9938 0.5000 0.4936; neighbours 1 O at 1.82 Å, 5 F at 1.98 Å
Fe ×1 at 0.7227 0.0000 0.7528; neighbours 3 O at 1.82–1.91 Å, 3 F at 2.11–2.22 Å
Fe ×1 at 0.7676 0.0000 0.2529; neighbours 3 O at 1.88–1.95 Å, 3 F at 2.02–2.07 Å
Fe ×1 at 0.4942 0.5000 0.5180; neighbours 3 O at 1.90 Å, 3 F at 2.07–2.11 Å
Fe ×1 at 0.4952 0.5000 0.9935; neighbours 5 O at 1.94–1.97 Å, 1 F at 2.13 Å
Fe ×1 at 0.2697 0.0000 0.7554; neighbours 3 O at 1.86–1.90 Å, 3 F at 2.09–2.15 Å
Fe ×1 at 0.2563 0.0000 0.2190; neighbours 3 O at 1.81–1.91 Å, 3 F at 2.10–2.25 Å
O ×1 at 0.8957 0.0000 0.0953; neighbours 3 Fe at 1.88–1.91 Å
O ×1 at 0.8526 0.5000 0.3552; neighbours 3 Fe at 1.82–1.95 Å
O ×1 at 0.6563 0.5000 0.6448; neighbours 3 Fe at 1.90 Å
O ×1 at 0.6022 0.0000 0.9078; neighbours 3 Fe at 1.82–1.97 Å
O ×1 at 0.3960 0.0000 0.5936; neighbours 3 Fe at 1.90 Å
O ×1 at 0.4111 0.0000 0.0996; neighbours 3 Fe at 1.81–1.96 Å
O ×1 at 0.3425 0.5000 0.8486; neighbours 3 Fe at 1.86–1.94 Å
O ×1 at 0.1494 0.5000 0.1510; neighbours 3 Fe at 1.89–1.91 Å
F ×1 at 0.9096 0.0000 0.6033; neighbours 3 Fe at 1.98–2.22 Å
F ×1 at 0.8556 0.5000 0.8405; neighbours 3 Fe at 2.07–2.11 Å
F ×1 at 0.6539 0.5000 0.1622; neighbours 3 Fe at 2.02–2.13 Å
F ×1 at 0.5953 0.0000 0.3954; neighbours 3 Fe at 2.07–2.11 Å
F ×1 at 0.3466 0.5000 0.3485; neighbours 3 Fe at 2.07–2.10 Å
F ×1 at 0.1433 0.5000 0.6488; neighbours 3 Fe at 1.99–2.15 Å
F ×1 at 0.0918 0.0000 0.8942; neighbours 3 Fe at 2.09 Å
F ×1 at 0.1046 0.0000 0.4086; neighbours 3 Fe at 1.99–2.25 Å
Volume 32.3 Å³ per formula unit, formation energy -602 kJ/mol

---

Fe3O2F2
Space group P2_1/c (No. 14), 14 atoms in the conventional cell
Cell: a = 5.792 Å, b = 5.709 Å, c = 5.527 Å, β = 115.52 °
Fe ×2 at 0.0000 0.5000 0.5000; neighbours 2 O at 1.95 Å, 4 F at 2.24 Å
Fe ×4 at 0.3514 0.5514 0.2194; neighbours 3 O at 1.97–2.04 Å, 1 F at 2.01 Å
O ×4 at 0.3321 0.8665 0.0688; neighbours 4 Fe at 1.95–2.04 Å
F ×4 at 0.1398 0.1582 0.4104; neighbours 3 Fe at 2.01–2.25 Å
Volume 82.5 Å³ per formula unit, formation energy -1205 kJ/mol